## Relaxed crystal structures (calculated, machine-learned potential, ±0.05 eV/atom)

### Li3FeMo3O12
Space group Pc (No. 7), 76 atoms in the conventional cell
Cell: a = 10.393 Å, b = 5.075 Å, c = 20.118 Å, β = 120.13 °
Li ×2 at 0.5525 0.5083 0.8047; neighbours 6 O at 2.06–2.23 Å
Li ×2 at 0.4599 0.0154 0.6998; neighbours 6 O at 2.05–2.30 Å
Li ×2 at 0.8869 0.5020 0.9720; neighbours 6 O at 2.00–2.31 Å
Li ×2 at 0.5471 0.5106 0.4709; neighbours 6 O at 2.08–2.19 Å
Li ×2 at 0.4611 0.9966 0.0299; neighbours 6 O at 2.02–2.25 Å
Li ×2 at 0.9927 0.1428 0.7472; neighbours 6 O at 1.99–2.13 Å
Fe ×2 at 0.0990 0.9929 0.5257; neighbours 6 O at 1.96–2.03 Å
Fe ×2 at 0.9979 0.6454 0.7497; neighbours 6 O at 1.95–2.03 Å
Mo ×2 at 0.1851 0.4602 0.6553; neighbours 4 O at 1.71–1.81 Å
Mo ×2 at 0.8151 0.9759 0.8440; neighbours 4 O at 1.73–1.81 Å
Mo ×2 at 0.3637 0.0244 0.3414; neighbours 4 O at 1.75–1.82 Å
Mo ×2 at 0.6306 0.5112 0.1576; neighbours 4 O at 1.75–1.83 Å
Mo ×2 at 0.8080 0.9695 0.5575; neighbours 4 O at 1.73–1.81 Å
Mo ×2 at 0.1950 0.4699 0.9434; neighbours 4 O at 1.71–1.82 Å
O ×2 at 0.6612 0.1766 0.5381; neighbours 1 Mo at 1.73 Å, 2 Li at 2.12–2.19 Å
O ×2 at 0.3480 0.6584 0.9650; neighbours 1 Mo at 1.71 Å, 2 Li at 2.12–2.19 Å
O ×2 at 0.0838 0.3181 0.4646; neighbours 1 Mo at 1.78 Å, 1 Fe at 2.02 Å, 1 Li at 2.31 Å
O ×2 at 0.9356 0.8420 0.0396; neighbours 1 Mo at 1.81 Å, 1 Fe at 2.03 Å, 1 Li at 2.10 Å
O ×2 at 0.9065 0.8757 0.6571; neighbours 1 Mo at 1.80 Å, 1 Fe at 1.99 Å, 1 Li at 2.07 Å
O ×2 at 0.0927 0.4046 0.8427; neighbours 1 Mo at 1.78 Å, 1 Fe at 2.03 Å, 1 Li at 2.13 Å
O ×2 at 0.3353 0.6577 0.7097; neighbours 1 Mo at 1.71 Å, 2 Li at 2.23–2.30 Å
O ×2 at 0.6663 0.1846 0.7906; neighbours 1 Mo at 1.73 Å, 2 Li at 2.13–2.18 Å
O ×2 at 0.3973 0.8272 0.2800; neighbours 1 Mo at 1.76 Å, 2 Li at 2.17–2.22 Å
O ×2 at 0.5933 0.3112 0.2169; neighbours 1 Mo at 1.75 Å, 2 Li at 2.08–2.21 Å
O ×2 at 0.0856 0.3987 0.7046; neighbours 1 Mo at 1.78 Å, 1 Fe at 2.01 Å, 1 Li at 2.05 Å
O ×2 at 0.9107 0.8864 0.7936; neighbours 1 Mo at 1.80 Å, 1 Fe at 1.97 Å, 1 Li at 2.02 Å
O ×2 at 0.1686 0.1179 0.2922; neighbours 1 Mo at 1.82 Å, 1 Fe at 1.95 Å, 1 Li at 2.06 Å
O ×2 at 0.8286 0.5938 0.2076; neighbours 1 Mo at 1.83 Å, 1 Fe at 1.95 Å, 1 Li at 1.99 Å
O ×2 at 0.7443 0.7038 0.4936; neighbours 1 Mo at 1.75 Å, 2 Li at 2.03–2.10 Å
O ×2 at 0.2480 0.1875 0.0074; neighbours 1 Mo at 1.82 Å, 1 Fe at 1.99 Å, 1 Li at 2.25 Å
O ×2 at 0.2383 0.1716 0.6218; neighbours 1 Mo at 1.81 Å, 1 Fe at 1.96 Å, 1 Li at 2.18 Å
O ×2 at 0.7594 0.7040 0.8757; neighbours 1 Mo at 1.74 Å, 2 Li at 2.00–2.14 Å
O ×2 at 0.4814 0.2988 0.3706; neighbours 1 Mo at 1.75 Å, 2 Li at 2.06 Å
O ×2 at 0.5160 0.7901 0.1289; neighbours 1 Mo at 1.75 Å, 2 Li at 2.05–2.06 Å
O ×2 at 0.0715 0.6660 0.5747; neighbours 1 Mo at 1.79 Å, 1 Fe at 2.02 Å, 1 Li at 2.17 Å
O ×2 at 0.9424 0.1676 0.9274; neighbours 1 Mo at 1.81 Å, 1 Fe at 2.00 Å, 1 Li at 2.13 Å
O ×2 at 0.4028 0.8332 0.4221; neighbours 1 Mo at 1.76 Å, 2 Li at 2.10–2.12 Å
O ×2 at 0.5879 0.3215 0.0765; neighbours 1 Mo at 1.75 Å, 2 Li at 2.02–2.13 Å
Volume 229.5 Å³ per formula unit, formation energy -2.101 eV/atom

### Rb2LiFeMo3O12
Space group Pnma (No. 62), 76 atoms in the conventional cell
Cell: a = 24.175 Å, b = 5.829 Å, c = 8.386 Å
Rb ×4 at 0.2092 0.7500 0.8744; neighbours 13 O at 2.80–3.54 Å
Rb ×4 at 0.9177 0.7500 0.4504; neighbours 11 O at 2.92–3.40 Å
Li ×4 at 0.2090 0.2500 0.6805; neighbours 4 O at 1.89 Å
Fe ×4 at 0.0570 0.7500 0.2023; neighbours 6 O at 1.95–2.03 Å
Mo ×4 at 0.9779 0.2500 0.2031; neighbours 4 O at 1.72–1.80 Å
Mo ×4 at 0.1776 0.7500 0.4350; neighbours 4 O at 1.74–1.81 Å
Mo ×4 at 0.1395 0.2500 0.0577; neighbours 4 O at 1.72–1.78 Å
O ×4 at 0.9082 0.2500 0.2424; neighbours 1 Mo at 1.72 Å, 3 Rb at 3.00–3.40 Å
O ×4 at 0.9903 0.2500 0.9960; neighbours 1 Mo at 1.76 Å, 1 Fe at 2.02 Å
O ×8 at 0.0073 0.9980 0.2940; neighbours 1 Mo at 1.80 Å, 1 Fe at 2.03 Å, 2 Rb at 2.92–3.17 Å
O ×4 at 0.2183 0.7500 0.2634; neighbours 1 Mo at 1.74 Å, 1 Li at 1.89 Å, 3 Rb at 3.27–3.53 Å
O ×8 at 0.1927 0.5048 0.5482; neighbours 1 Mo at 1.75 Å, 1 Li at 1.90 Å, 3 Rb at 3.05–3.15 Å
O ×4 at 0.1043 0.7500 0.3907; neighbours 1 Mo at 1.81 Å, 1 Fe at 1.95 Å, 2 Rb at 3.25 Å
O ×4 at 0.1985 0.2500 0.1720; neighbours 1 Mo at 1.72 Å, 1 Rb at 2.80 Å
O ×4 at 0.1591 0.2500 0.8552; neighbours 1 Mo at 1.76 Å, 1 Li at 1.90 Å, 3 Rb at 3.16 Å
O ×8 at 0.1015 0.5044 0.1028; neighbours 1 Mo at 1.78 Å, 1 Fe at 1.98 Å, 1 Rb at 3.54 Å
Volume 295.4 Å³ per formula unit, formation energy -2.101 eV/atom

### Li6FeN4
Space group P4_2/nmc (No. 137), 22 atoms in the conventional cell, origin choice 2
Cell: a = 6.415 Å, c = 4.842 Å
Li ×4 at 0.2500 0.2500 0.3516; neighbours 4 N at 1.98–2.19 Å
Li ×8 at 0.4644 0.9644 0.2500; neighbours 4 N at 2.05 Å
Fe ×2 at 0.7500 0.2500 0.2500; neighbours 4 N at 1.77 Å
N ×8 at 0.5134 0.2500 0.0635; neighbours 1 Fe at 1.77 Å, 6 Li at 1.98–2.19 Å
Volume 99.6 Å³ per formula unit, formation energy -0.386 eV/atom
Same arrangement of atoms: Li6RuN4, Na6MnO4, Li6OsN4, Li6TeN4

### Li3FeN2
Space group Ibam (No. 72), 24 atoms in the conventional cell
Cell: a = 4.829 Å, b = 9.576 Å, c = 4.768 Å
Li ×4 at 0.5000 0.0000 0.2500; neighbours 4 N at 2.10 Å
Li ×8 at 0.0000 0.7405 0.2500; neighbours 4 N at 2.13–2.14 Å
Fe ×4 at 0.5000 0.5000 0.7500; neighbours 4 N at 1.96 Å, 2 Fe at 2.38 Å
N ×8 at 0.2264 0.8846 0.5000; neighbours 2 Fe at 1.96 Å, 6 Li at 2.10–2.14 Å
Volume 55.1 Å³ per formula unit, formation energy -0.471 eV/atom